Lowest-energy products of mixtures of solids, 0 K (computed)

PtF4 + 2 Fe ⟶ Pt + 2 FeF2
Formation energies (eV): PtF4 -6.27; Fe 0.00; Pt 0.00; FeF2 -7.40.
ΔE = 1×(0.00) + 2×(-7.40) − 1×(-6.27) − 2×(0.00) = -8.53 ± 0.14 eV

IrCl3 + AsCl5: no products of lower energy found

HfSe2 + Rb2Se: no products of lower energy found

SrCl2 + U: no products of lower energy found


PtF4 + 2 RbF = Rb2PtF6   -67 ± 1.5 kcal/mol
4 AuF3 + 3 Th = 4 Au + 3 ThF4   -1162 ± 9 kcal/mol


PtF4 + CrF3: no products of lower energy found
SiSe2 + ZnSe: no products of lower energy found
YbCl3 + PCl5: no products of lower energy found
3 US3 + 2 Ir → Ir2S3 + 3 US2   -1.67 ± 1.2 eV
GaI3 + TcI4: no products of lower energy found
PbF2 + PuF4: no products of lower energy found


PtF4 + 2 Cu → Pt + 2 CuF2   -4.93 ± 0.14 eV
ScI3 + NdI3: no products of lower energy found
2 Ag2Se + Re → 4 Ag + ReSe2   -0.49 ± 0.3 eV
HF + TlF3: no products of lower energy found


Crystal structure (±0.05 eV/atom)

MgFePt2
Space group I4/mmm (No. 139), 8 atoms in the conventional cell
Cell: a = 4.032 Å, c = 7.120 Å
Mg ×2 at 0.5000 0.5000 0.5000; neighbours 8 Pt at 2.69 Å, 4 Fe at 2.85 Å
Fe ×2 at 0.5000 0.5000 0.0000; neighbours 8 Pt at 2.69 Å, 4 Mg at 2.85 Å
Pt ×4 at 0.5000 0.0000 0.7500; neighbours 4 Mg at 2.69 Å, 4 Fe at 2.69 Å, 4 Pt at 2.85 Å
Volume 57.9 Å³ per formula unit, formation energy -0.491 eV/atom
Same arrangement of atoms: LiAg2Sb, MnPt2Zn, NiPt2Al, Ni2CuGe


Crystal structure (±1.2 kcal/mol per atom)

### NbPtGa
Space group F-43m (No. 216), 12 atoms in the conventional cell
Cell: a = 6.082 Å
Nb ×4 at 0.7500 0.7500 0.2500
Ga ×4 at 0.5000 0.0000 0.5000
Pt ×4 at 0.5000 0.5000 0.5000
Volume 56.2 Å³ per formula unit, formation energy 1 kcal/mol